# Relaxed crystal structures (computed, ±3 kJ/mol per atom)

### Tl8Ba4MgO16
Space group Pm (No. 6), 29 atoms in the conventional cell
Cell: a = 10.387 Å, b = 3.517 Å, c = 12.513 Å, β = 91.63 °
Ba ×1; neighbours 8 O at 2.63–3.30 Å
Ba ×1; neighbours 8 O at 2.57–3.38 Å
Ba ×1; neighbours 8 O at 2.67–2.83 Å
Ba ×1; neighbours 8 O at 2.60–3.03 Å
Mg ×1; neighbours 5 O at 1.87–2.56 Å
Tl ×1; neighbours 6 O at 2.24–2.38 Å
Tl ×1; neighbours 6 O at 2.25–2.55 Å
Tl ×1; neighbours 7 O at 2.05–3.08 Å
Tl ×1; neighbours 4 O at 2.38–2.78 Å
Tl ×1; neighbours 4 O at 2.09–2.21 Å
Tl ×1; neighbours 6 O at 2.10–2.52 Å
Tl ×1; neighbours 6 O at 2.22–2.38 Å
Tl ×1; neighbours 6 O at 2.23–2.40 Å
O ×1; neighbours 3 Tl at 2.31–2.38 Å, 2 Ba at 2.78–2.99 Å
O ×1; neighbours 3 Tl at 2.26–2.38 Å, 2 Ba at 2.69 Å
O ×1; neighbours 4 Tl at 2.33–3.08 Å, 2 Ba at 2.82 Å
O ×1; neighbours 3 Tl at 2.25–2.62 Å, 2 Ba at 2.75 Å
O ×1; neighbours 1 Mg at 2.00 Å, 3 Tl at 2.37 Å, 2 Ba at 3.08 Å
O ×1; neighbours 1 Mg at 1.93 Å, 1 Tl at 2.09 Å, 2 Ba at 2.57 Å
O ×1; neighbours 3 Tl at 2.05–2.52 Å, 2 Ba at 2.63 Å
O ×1; neighbours 3 Tl at 2.10–2.38 Å, 2 Ba at 2.70–3.30 Å
O ×1; neighbours 2 Mg at 1.87 Å, 1 Tl at 2.26 Å, 2 Ba at 2.60–3.38 Å
O ×1; neighbours 3 Tl at 2.11–2.45 Å, 1 Mg at 2.56 Å, 2 Ba at 2.81 Å
O ×1; neighbours 3 Tl at 2.16–2.78 Å, 2 Ba at 2.73 Å
O ×1; neighbours 3 Tl at 2.23–2.35 Å, 2 Ba at 2.83 Å
O ×1; neighbours 3 Tl at 2.21–2.36 Å, 2 Ba at 3.03 Å
O ×1; neighbours 3 Tl at 2.24–2.40 Å, 2 Ba at 2.65 Å
O ×1; neighbours 3 Tl at 2.22–2.34 Å, 2 Ba at 2.82 Å
O ×1; neighbours 3 Tl at 2.26–2.55 Å, 2 Ba at 2.67–2.71 Å
Volume 456.9 Å³ per formula unit, formation energy -4274 kJ/mol

### Tl8Ba4MgO16
Space group P1 (No. 1), 29 atoms in the conventional cell
Cell: a = 3.488 Å, b = 10.915 Å, c = 11.950 Å, α = 86.07 °, β = 89.82 °, γ = 87.94 °
Ba ×1; neighbours 8 O at 2.61–3.19 Å
Ba ×1; neighbours 9 O at 2.58–3.61 Å
Ba ×1; neighbours 9 O at 2.63–3.54 Å
Ba ×1; neighbours 8 O at 2.64–3.02 Å
Mg ×1; neighbours 4 O at 1.96–2.06 Å
Tl ×1; neighbours 5 O at 2.13–2.39 Å
Tl ×1; neighbours 6 O at 2.18–2.54 Å
Tl ×1; neighbours 5 O at 2.17–2.40 Å
Tl ×1; neighbours 6 O at 2.20–2.42 Å
Tl ×1; neighbours 6 O at 2.28–2.39 Å
Tl ×1; neighbours 6 O at 2.24–2.42 Å
Tl ×1; neighbours 6 O at 2.19–2.55 Å
Tl ×1; neighbours 5 O at 2.23–2.45 Å
O ×1; neighbours 1 Mg at 2.06 Å, 3 Tl at 2.28–2.37 Å, 2 Ba at 3.02–3.61 Å
O ×1; neighbours 3 Tl at 2.18–2.55 Å, 2 Ba at 2.60–2.71 Å
O ×1; neighbours 1 Mg at 1.96 Å, 2 Tl at 2.32–2.39 Å, 2 Ba at 2.61–2.76 Å
O ×1; neighbours 3 Tl at 2.35–2.42 Å, 3 Ba at 2.83–3.22 Å
O ×1; neighbours 2 Mg at 2.00 Å, 1 Tl at 2.27 Å, 2 Ba at 2.78–3.24 Å
O ×1; neighbours 3 Tl at 2.27–2.40 Å, 2 Ba at 2.58–2.63 Å
O ×1; neighbours 3 Tl at 2.20–2.40 Å, 2 Ba at 2.71–3.19 Å
O ×1; neighbours 3 Tl at 2.20–2.27 Å, 2 Ba at 2.74–3.15 Å
O ×1; neighbours 3 Tl at 2.24–2.33 Å, 2 Ba at 2.73–3.01 Å
O ×1; neighbours 3 Tl at 2.17–2.40 Å, 2 Ba at 2.64–2.92 Å
O ×1; neighbours 3 Tl at 2.31–2.32 Å, 2 Ba at 2.63–2.70 Å
O ×1; neighbours 3 Tl at 2.23–2.42 Å, 2 Ba at 2.76–2.84 Å
O ×1; neighbours 3 Tl at 2.37–2.43 Å, 3 Ba at 2.81–3.54 Å
O ×1; neighbours 3 Tl at 2.13–2.45 Å, 2 Ba at 2.72–2.74 Å
O ×1; neighbours 3 Tl at 2.19–2.54 Å, 2 Ba at 2.64–2.70 Å
O ×1; neighbours 3 Tl at 2.22–2.26 Å, 2 Ba at 3.02–3.20 Å
Volume 453.6 Å³ per formula unit, formation energy -4190 kJ/mol

---

# Relaxed crystal structures (±0.04 eV per atom)

### Tl8Ba4MgO16
Space group Pm (No. 6), 29 atoms in the conventional cell
Cell: a = 10.287 Å, b = 3.468 Å, c = 12.334 Å, β = 90.39 °
Ba ×1 at 0.2500 0.0000 0.3264; neighbours 8 O at 2.66–2.90 Å
Ba ×1 at 0.2484 0.5000 0.8633; neighbours 9 O at 2.63–3.58 Å
Ba ×1 at 0.7511 0.0000 0.1688; neighbours 8 O at 2.72–2.83 Å
Ba ×1 at 0.7535 0.5000 0.6450; neighbours 8 O at 2.58–2.96 Å
Mg ×1 at 0.4729 0.0000 0.7042; neighbours 4 O at 1.97–2.05 Å
Tl ×1 at 0.0733 0.0000 0.6229; neighbours 6 O at 2.23–2.50 Å
Tl ×1 at 0.0685 0.0000 0.1058; neighbours 6 O at 2.20–2.34 Å
Tl ×1 at 0.3434 0.5000 0.5605; neighbours 6 O at 2.39–3.04 Å
Tl ×1 at 0.4311 0.5000 0.1095; neighbours 6 O at 2.18–2.38 Å
Tl ×1 at 0.5963 0.0000 0.9158; neighbours 6 O at 2.19–2.51 Å
Tl ×1 at 0.5756 0.0000 0.3987; neighbours 6 O at 2.19–2.53 Å
Tl ×1 at 0.9184 0.5000 0.8955; neighbours 6 O at 2.24–2.33 Å
Tl ×1 at 0.9325 0.5000 0.3974; neighbours 6 O at 2.29–2.34 Å
O ×1 at 0.0090 0.5000 0.7242; neighbours 3 Tl at 2.24–2.32 Å, 2 Ba at 2.80–2.99 Å
O ×1 at 0.0647 0.0000 0.9275; neighbours 3 Tl at 2.20–2.33 Å, 2 Ba at 2.69 Å
O ×1 at 0.1291 0.5000 0.4853; neighbours 4 Tl at 2.29–2.50 Å, 2 Ba at 2.90 Å
O ×1 at 0.2087 0.5000 0.1513; neighbours 3 Tl at 2.32–2.35 Å, 3 Ba at 2.80–3.58 Å
O ×1 at 0.2737 0.0000 0.7045; neighbours 1 Mg at 2.05 Å, 3 Tl at 2.29–2.59 Å, 2 Ba at 2.63 Å
O ×1 at 0.3976 0.0000 0.9803; neighbours 3 Tl at 2.20–2.38 Å, 2 Ba at 2.72 Å
O ×1 at 0.4353 0.5000 0.3804; neighbours 3 Tl at 2.27–2.42 Å, 2 Ba at 2.66 Å
O ×1 at 0.4882 0.0000 0.2063; neighbours 3 Tl at 2.18–2.53 Å, 2 Ba at 2.75–2.87 Å
O ×1 at 0.5219 0.5000 0.7822; neighbours 2 Mg at 2.04 Å, 2 Tl at 2.51 Å, 2 Ba at 2.93–2.99 Å
O ×1 at 0.5858 0.0000 0.5763; neighbours 1 Mg at 1.97 Å, 3 Tl at 2.19–3.04 Å, 2 Ba at 2.58 Å
O ×1 at 0.6370 0.5000 0.0270; neighbours 3 Tl at 2.25–2.36 Å, 2 Ba at 2.72 Å
O ×1 at 0.7180 0.5000 0.3474; neighbours 3 Tl at 2.29–2.36 Å, 2 Ba at 2.83 Å
O ×1 at 0.7870 0.0000 0.8376; neighbours 3 Tl at 2.19–2.31 Å, 2 Ba at 2.96 Å
O ×1 at 0.8938 0.0000 0.5201; neighbours 3 Tl at 2.23–2.34 Å, 2 Ba at 2.74 Å
O ×1 at 0.9221 0.5000 0.0768; neighbours 3 Tl at 2.24–2.32 Å, 2 Ba at 2.72 Å
O ×1 at 0.9878 0.0000 0.2830; neighbours 3 Tl at 2.31–2.34 Å, 2 Ba at 2.75–2.80 Å
Volume 440.0 Å³ per formula unit, formation energy -44.72 eV per formula unit

### Tl2Ba2Mg3W4O12
Space group P1 (No. 1), 23 atoms in the conventional cell
Cell: a = 3.935 Å, b = 3.967 Å, c = 20.734 Å, α = 94.34 °, β = 90.46 °, γ = 90.29 °
Ba ×1 at 0.9281 0.8135 0.6619; neighbours 10 O at 2.53–3.36 Å
Ba ×1 at 0.0851 0.1868 0.3356; neighbours 10 O at 2.53–3.25 Å
Mg ×1 at 0.9644 0.9074 0.8448; neighbours 6 O at 2.24–2.31 Å
Mg ×1 at 0.0627 0.1197 0.1667; neighbours 4 O at 2.19–2.21 Å
Mg ×1 at 0.0543 0.0524 0.0092; neighbours 6 O at 2.14–2.33 Å
Tl ×1 at 0.2177 0.2654 0.5389; neighbours 3 O at 2.33–2.37 Å
Tl ×1 at 0.7553 0.7356 0.4606; neighbours 3 O at 2.36–2.43 Å
W ×1 at 0.4326 0.4002 0.9137; neighbours 4 O at 1.95–2.10 Å, 1 W at 2.52 Å
W ×1 at 0.5659 0.6356 0.2058; neighbours 5 O at 1.97–2.01 Å, 1 W at 2.51 Å
W ×1 at 0.4512 0.3754 0.7920; neighbours 5 O at 1.95–2.00 Å, 1 W at 2.52 Å
W ×1 at 0.5645 0.5907 0.0842; neighbours 4 O at 2.03–2.05 Å, 1 W at 2.51 Å
O ×1 at 0.0665 0.6401 0.2132; neighbours 2 W at 1.97 Å, 2 Mg at 2.20 Å, 2 Ba at 3.21 Å
O ×1 at 0.9160 0.3212 0.9274; neighbours 2 W at 1.95–2.08 Å, 2 Mg at 2.14–2.29 Å
O ×1 at 0.5103 0.7778 0.5683; neighbours 3 Tl at 2.37–2.43 Å, 2 Ba at 2.53–3.01 Å
O ×1 at 0.5790 0.0829 0.0600; neighbours 2 W at 2.04 Å, 2 Mg at 2.15–2.31 Å
O ×1 at 0.4552 0.2250 0.4360; neighbours 3 Tl at 2.33–2.36 Å, 2 Ba at 2.53–3.25 Å
O ×1 at 0.4547 0.8709 0.7908; neighbours 2 W at 1.97–2.00 Å, 2 Mg at 2.24–2.29 Å, 2 Ba at 3.26–3.36 Å
O ×1 at 0.9476 0.3768 0.7908; neighbours 2 W at 1.95–1.98 Å, 2 Mg at 2.25–2.31 Å, 2 Ba at 3.29–3.35 Å
O ×1 at 0.5716 0.6745 0.3031; neighbours 1 W at 2.01 Å, 4 Ba at 2.84–2.91 Å
O ×1 at 0.5652 0.1387 0.2129; neighbours 2 W at 1.99 Å, 2 Mg at 2.19 Å, 2 Ba at 3.18–3.25 Å
O ×1 at 0.3526 0.8862 0.9273; neighbours 2 W at 1.95–2.10 Å, 2 Mg at 2.14–2.29 Å
O ×1 at 0.0648 0.5982 0.0592; neighbours 2 W at 2.03 Å, 2 Mg at 2.15–2.33 Å
O ×1 at 0.4347 0.3251 0.6976; neighbours 1 W at 1.95 Å, 4 Ba at 2.88–2.92 Å
Volume 322.8 Å³ per formula unit, formation energy -41.11 eV per formula unit

### Tl2Ba2Mg2W3O10
Space group P1 (No. 1), 19 atoms in the conventional cell
Cell: a = 3.941 Å, b = 4.035 Å, c = 17.447 Å, α = 83.61 °, β = 89.38 °, γ = 87.11 °
Ba ×1 at 0.0320 0.1866 0.6861; neighbours 10 O at 2.50–3.46 Å
Ba ×1 at 0.9986 0.8815 0.3149; neighbours 10 O at 2.49–3.46 Å
Mg ×1 at 0.0066 0.9979 0.0928; neighbours 6 O at 2.10–2.30 Å
Mg ×1 at 0.0104 0.0871 0.9081; neighbours 6 O at 2.10–2.30 Å
Tl ×1 at 0.7780 0.7604 0.5439; neighbours 3 O at 2.38–2.45 Å
Tl ×1 at 0.2537 0.3075 0.4571; neighbours 3 O at 2.38–2.45 Å
W ×1 at 0.5077 0.4645 0.1579; neighbours 5 O at 1.88–2.02 Å, 1 W at 2.75 Å
W ×1 at 0.5148 0.6162 0.8431; neighbours 5 O at 1.88–2.02 Å, 1 W at 2.74 Å
W ×1 at 0.4581 0.5886 0.0004; neighbours 4 O at 1.97–2.15 Å, 2 W at 2.74 Å
O ×1 at 0.0090 0.4620 0.1530; neighbours 2 W at 1.97 Å, 2 Mg at 2.25–2.30 Å, 2 Ba at 3.45 Å
O ×1 at 0.5157 0.4044 0.2664; neighbours 1 W at 1.88 Å, 4 Ba at 2.83–3.05 Å
O ×1 at 0.5138 0.9654 0.1537; neighbours 2 W at 2.02 Å, 2 Mg at 2.21–2.27 Å, 2 Ba at 3.39–3.45 Å
O ×1 at 0.5518 0.8164 0.4170; neighbours 3 Tl at 2.38–2.45 Å, 2 Ba at 2.49–2.81 Å
O ×1 at 0.3426 0.1157 0.0005; neighbours 2 W at 1.98–2.15 Å, 2 Mg at 2.10 Å
O ×1 at 0.5191 0.1133 0.8471; neighbours 2 W at 2.02 Å, 2 Mg at 2.21–2.26 Å, 2 Ba at 3.40–3.44 Å
O ×1 at 0.5278 0.6610 0.7345; neighbours 1 W at 1.88 Å, 4 Ba at 2.87–3.03 Å
O ×1 at 0.0158 0.6092 0.8479; neighbours 2 W at 1.97 Å, 2 Mg at 2.25–2.30 Å, 2 Ba at 3.45 Å
O ×1 at 0.4796 0.2512 0.5840; neighbours 3 Tl at 2.38–2.45 Å, 2 Ba at 2.50–2.81 Å
O ×1 at 0.9380 0.7009 0.0005; neighbours 2 W at 1.97–2.08 Å, 2 Mg at 2.14 Å
Volume 275.4 Å³ per formula unit, formation energy -34.80 eV per formula unit

### Ba2MgUO6
Space group Fm-3m (No. 225), 40 atoms in the conventional cell
Cell: a = 8.343 Å
Ba ×8 at 0.7500 0.7500 0.7500; neighbours 12 O at 2.95 Å
Mg ×4 at 0.5000 0.0000 0.0000; neighbours 6 O at 2.10 Å
U ×4 at 0.5000 0.5000 0.0000; neighbours 6 O at 2.07 Å
O ×24 at 0.5000 0.7483 0.0000; neighbours 1 U at 2.07 Å, 1 Mg at 2.10 Å, 4 Ba at 2.95 Å
Volume 145.2 Å³ per formula unit, formation energy -33.95 eV per formula unit
Same arrangement of atoms: Ba2SrUO6, Ba2CoUO6, Rb2LiTaCl6, Ba2ZnWO6